## Mixtures of solids and their lowest-energy products at 0 K (computed, machine-learned potential)

AlI3 + Fe: no products of lower energy found
4 FeI2 + 3 Nb → 4 Fe + Nb3I8   -2.37 ± 0.3 eV
XeF4 + AsF3 → XeAsF7   -3.57 ± 0.07 eV
PuSe2 + 4 Cs → Pu + 2 Cs2Se   -2.69 ± 0.3 eV
La2O3 + 3 Al → LaAl2 + LaAlO3   -1.77 ± 0.16 eV
InBr3 + NiBr2: no products of lower energy found
2 GeF2 + Ru → GeF4 + RuGe   -0.46 ± 0.14 eV
BeF2 + Mg → Be + MgF2   -0.96 ± 0.08 eV
Ce2Se3 + Er → 2 CeSe + ErSe   -1.43 ± 0.2 eV
3 PtS2 + 3 Cs2S → Cs2S3 + 2 CsS + Cs2Pt3S4   -2.51 ± 0.4 eV


Tc2O7 + Ag2O → 2 AgTcO4   -175 ± 19 kJ/mol
2 Bi2Te3 + 6 Tl2Te → Tl9BiTe6 + 3 TlBiTe2   -89 ± 80 kJ/mol
21 PdS2 + 28 In → 6 Pd2In + 11 In2S3 + 9 PdS   -3853 ± 130 kJ/mol
3 ZnI2 + 2 Y → 3 Zn + 2 YI3   -611 ± 20 kJ/mol
Hg2I2 + Cd → 2 Hg + CdI2   -91 ± 10 kJ/mol
MnS + Sb2S3 → MnSb2S4   -4 ± 15 kJ/mol


TiS2 + As2S3: no products of lower energy found

3 Cs2Se + 22 Ga → 3 CsGa7 + Cs3GaSe3
Formation energies (kJ/mol): Cs2Se -373.9; Ga 0.0; CsGa7 -119.7; Cs3GaSe3 -889.6.
ΔE = 3×(-119.7) + 1×(-889.6) − 3×(-373.9) − 22×(0.0) ≈ -127 ± 110 kJ/mol

TmN + CeN: no products of lower energy found

FeCl2 + 2 Tl → Fe + 2 TlCl
Formation energies (kJ/mol): FeCl2 -345.4; Tl 0.0; Fe 0.0; TlCl -202.5.
ΔE = 1×(0.0) + 2×(-202.5) − 1×(-345.4) − 2×(0.0) ≈ -60 ± 10 kJ/mol

PtCl2 + PmCl3: no products of lower energy found

HfCl4 + SbCl3: no products of lower energy found


BaO + Ce2O3 -> BaCe2O4   -0.17 ± 0.12 eV
10 HBr + 2 Pa -> 5 H2 + 2 PaBr5   -12.78 ± 1.2 eV
PaCl5 + RhCl3: no products of lower energy found
WS2 + FeS: no products of lower energy found
4 IrBr3 + 3 Ti -> 4 Ir + 3 TiBr4   -12.91 ± 0.4 eV
YF3 + PbF4: no products of lower energy found